Relaxed crystal structures (computed, machine-learned potential, ±1.2 kcal/mol per atom)

### K7Fe5S10
Space group C2/c (No. 15), 88 atoms in the conventional cell
Cell: a = 27.860 Å, b = 11.414 Å, c = 7.161 Å, β = 102.62 °
K ×4; neighbours 6 S at 3.31–3.45 Å
K ×8; neighbours 7 S at 3.07–3.75 Å
K ×8; neighbours 6 S at 3.03–3.41 Å
K ×8; neighbours 7 S at 3.16–3.77 Å
Fe ×4; neighbours 4 S at 2.27 Å
Fe ×8; neighbours 4 S at 2.25–2.33 Å
Fe ×8; neighbours 4 S at 2.27–2.31 Å
S ×8; neighbours 2 Fe at 2.25 Å, 4 K at 3.07–3.40 Å
S ×8; neighbours 2 Fe at 2.28–2.33 Å, 5 K at 3.11–3.75 Å
S ×8; neighbours 2 Fe at 2.27–2.30 Å, 4 K at 3.08–3.24 Å
S ×8; neighbours 2 Fe at 2.29–2.30 Å, 5 K at 3.03–3.77 Å
S ×8; neighbours 2 Fe at 2.27–2.31 Å, 5 K at 3.11–3.55 Å
Volume 555.5 Å³ per formula unit, formation energy -538 kcal/mol

---

### NbNO
Space group P2_1/c (No. 14), 12 atoms in the conventional cell
Cell: a = 4.959 Å, b = 5.018 Å, c = 5.165 Å, β = 99.77 °
Nb ×4; neighbours 3 O at 1.98–2.15 Å, 4 N at 2.04–2.18 Å
N ×4; neighbours 4 Nb at 2.04–2.18 Å
O ×4; neighbours 3 Nb at 1.98–2.15 Å
Volume 31.7 Å³ per formula unit, formation energy -128 kcal/mol

---

### Ho2Co7
Space group R-3m (No. 166), 54 atoms in the conventional cell
Cell: a = 4.960 Å, c = 35.940 Å
Ho ×6; neighbours 18 Co at 2.87–3.23 Å, 2 Ho at 3.47–3.72 Å
Ho ×6; neighbours 12 Co at 2.85–3.07 Å, 4 Ho at 3.15–3.47 Å
Co ×3; neighbours 6 Co at 2.51 Å, 6 Ho at 2.94 Å
Co ×6; neighbours 9 Co at 2.43–2.86 Å, 3 Ho at 2.87 Å
Co ×6; neighbours 9 Co at 2.42–2.86 Å, 3 Ho at 2.87 Å
Co ×9; neighbours 8 Co at 2.43–2.48 Å, 4 Ho at 3.10 Å
Co ×18; neighbours 7 Co at 2.42–2.51 Å, 5 Ho at 2.85–3.23 Å
Volume 127.6 Å³ per formula unit, formation energy -33 kcal/mol
Same arrangement of atoms: Sm2Co7, La2Ir7, Dy2Ni7, Y2Co7

---

### MgPmSe3
Space group R-3 (No. 148), 30 atoms in the conventional cell
Cell: a = 7.167 Å, c = 17.816 Å
Pm ×6; neighbours 6 Se at 2.86–2.91 Å
Mg ×6; neighbours 6 Se at 2.64–2.79 Å
Se ×18; neighbours 2 Mg at 2.64–2.79 Å, 2 Pm at 2.86–2.91 Å
Volume 132.1 Å³ per formula unit, formation energy -163 kcal/mol
Same arrangement of atoms: YbTiO3, MgDyS3, MgHoS3, MgCeS3

---

### O2
Space group C2/m (No. 12), 4 atoms in the conventional cell
Cell: a = 5.599 Å, b = 3.224 Å, c = 4.160 Å, β = 117.05 °
O ×4; neighbours 1 O at 1.21 Å
Volume 33.4 Å³ per formula unit, formation energy -3 kcal/mol

---

### RbFeCl3
Space group Pm-3m (No. 221), 5 atoms in the conventional cell
Cell: a = 4.933 Å
Rb ×1; neighbours 12 Cl at 3.49 Å
Fe ×1; neighbours 6 Cl at 2.47 Å
Cl ×3; neighbours 2 Fe at 2.47 Å, 4 Rb at 3.49 Å
Volume 120.0 Å³ per formula unit, formation energy -191 kcal/mol
Same arrangement of atoms: RbMgF3, BaBiO3, RbAuF3, KZnO3

---

### Na2MgZr3Si2S4O24
Space group P1 (No. 1), 108 atoms in the conventional cell
Cell: a = 8.792 Å, b = 8.801 Å, c = 22.794 Å, α = 89.82 °, β = 89.98 °, γ = 60.08 °
Na: neighbours 4 to 6 O at 2.18–2.90 Å
Mg: neighbours 6 O at 1.92–2.27 Å
Zr: neighbours 6 O at 1.86–2.30 Å
Si: neighbours 4 O at 1.56–1.67 Å
S: neighbours 4 O at 1.44–1.51 Å
O: neighbours 0 to 1 S at 1.44–1.51 Å, 0 to 1 Zr at 1.86–2.30 Å, 0 to 1 Si at 1.56–1.67 Å, 0 to 1 Na at 2.18–2.90 Å, 0 to 1 Mg at 1.92–2.27 Å
Volume 509.6 Å³ per formula unit, formation energy -2113 kcal/mol

---

### TlBaMn2O6
Space group P1 (No. 1), 20 atoms in the conventional cell
Cell: a = 3.497 Å, b = 3.724 Å, c = 20.856 Å, α = 94.86 °, β = 90.66 °, γ = 90.42 °
Ba ×1; neighbours 10 O at 2.78–3.56 Å
Ba ×1; neighbours 10 O at 2.64–3.44 Å
Mn ×1; neighbours 5 O at 1.91–2.15 Å
Mn ×1; neighbours 6 O at 1.72–2.44 Å, 1 Mn at 2.65 Å
Mn ×1; neighbours 5 O at 1.79–2.32 Å
Mn ×1; neighbours 6 O at 1.76–2.04 Å, 1 Mn at 2.65 Å
Tl ×1; neighbours 6 O at 1.99–2.58 Å
Tl ×1; neighbours 6 O at 1.99–2.58 Å
O ×1; neighbours 1 Mn at 1.72 Å, 4 Ba at 2.78–3.03 Å
O ×1; neighbours 4 Mn at 1.91–2.32 Å
O ×1; neighbours 5 Tl at 2.06–2.58 Å, 1 Ba at 3.56 Å
O ×1; neighbours 3 Mn at 1.76–1.94 Å
O ×1; neighbours 5 Tl at 2.08–2.58 Å, 1 Ba at 3.44 Å
O ×1; neighbours 1 Mn at 1.79 Å, 4 Ba at 2.78–2.95 Å
O ×1; neighbours 3 Mn at 1.89–1.96 Å, 1 Ba at 3.07 Å
O ×1; neighbours 1 Tl at 1.99 Å, 4 Ba at 2.80–2.82 Å
O ×1; neighbours 3 Mn at 1.84–2.32 Å, 1 Ba at 2.64 Å
O ×1; neighbours 3 Mn at 1.79–2.15 Å
O ×1; neighbours 4 Mn at 1.81–2.44 Å
O ×1; neighbours 1 Tl at 1.99 Å, 4 Ba at 2.83–2.87 Å
Volume 135.3 Å³ per formula unit, formation energy -408 kcal/mol